## Crystal structure (calculated, ±0.03 eV/atom)

LiS
Space group I-42m (No. 121), 16 atoms in the conventional cell
Cell: a = 4.750 Å, c = 13.690 Å
Li ×4 at 0.0000 0.0000 0.2236
Li ×4 at 0.5000 0.0000 0.0000
S ×8 at 0.1578 0.1578 0.3796
Volume 38.6 Å³ per formula unit, formation energy -0.880 eV/atom

* * *

## Crystal structure (±0.03 eV per atom)

### LiCu4P3O12
Space group Cmc2_1 (No. 36), 80 atoms in the conventional cell
Cell: a = 6.132 Å, b = 14.512 Å, c = 10.028 Å
Li ×4; neighbours 4 O at 2.09–2.41 Å
Cu ×4; neighbours 6 O at 1.87–2.46 Å
Cu ×8; neighbours 5 O at 2.00–2.13 Å
Cu ×4; neighbours 4 O at 1.90–2.06 Å
P ×4; neighbours 4 O at 1.49–1.61 Å
P ×4; neighbours 4 O at 1.52–1.55 Å
P ×4; neighbours 4 O at 1.49–1.60 Å
O ×8; neighbours 1 P at 1.49 Å, 1 Cu at 1.87 Å, 1 Li at 2.41 Å
O ×4; neighbours 1 P at 1.61 Å, 3 Cu at 2.06–2.09 Å
O ×4; neighbours 1 P at 1.58 Å, 3 Cu at 2.01–2.46 Å
O ×8; neighbours 1 P at 1.55 Å, 1 Li at 2.09 Å, 1 Cu at 2.13 Å
O ×4; neighbours 1 P at 1.52 Å, 1 Cu at 1.91 Å
O ×4; neighbours 1 P at 1.56 Å, 2 Cu at 2.00 Å
O ×4; neighbours 1 P at 1.60 Å, 3 Cu at 2.03–2.44 Å
O ×8; neighbours 1 P at 1.49 Å, 1 Cu at 1.90 Å
O ×4; neighbours 1 P at 1.55 Å, 2 Cu at 1.93–1.96 Å
Volume 223.1 Å³ per formula unit, formation energy -37.21 eV per formula unit